Relaxed crystal structures (computed, from a machine-learned potential, ±0.05 eV per atom)

Li2FeV3O8
Space group Cc (No. 9), 56 atoms in the conventional cell
Cell: a = 5.746 Å, b = 9.999 Å, c = 9.503 Å, β = 91.18 °
Li ×4 at 0.5038 0.1685 0.8956; neighbours 4 O at 1.90–1.94 Å
Li ×4 at 0.4976 0.4939 0.9938; neighbours 4 O at 1.75–1.95 Å
V ×4 at 0.2659 0.0805 0.2179; neighbours 6 O at 1.83–2.02 Å, 2 V at 2.75–2.80 Å
V ×4 at 0.7442 0.0810 0.2064; neighbours 6 O at 1.94–2.03 Å, 2 V at 2.75–2.78 Å
V ×4 at 0.5093 0.3236 0.2191; neighbours 6 O at 1.81–2.03 Å, 2 V at 2.78–2.80 Å
Fe ×4 at 0.4935 0.1715 0.4971; neighbours 6 O at 1.97–2.18 Å
O ×4 at 0.2441 0.0846 0.6027; neighbours 1 Li at 1.91 Å, 1 Fe at 1.97 Å, 2 V at 1.98 Å
O ×4 at 0.4957 0.0168 0.3358; neighbours 2 V at 1.83–2.01 Å, 1 Li at 1.94 Å, 1 Fe at 2.18 Å
O ×4 at 0.4857 0.1683 0.0975; neighbours 1 Li at 1.92 Å, 3 V at 1.93–1.99 Å
O ×4 at 0.5074 0.4958 0.3098; neighbours 1 Li at 1.75 Å, 3 V at 1.93–1.98 Å
O ×4 at 0.7548 0.0860 0.6027; neighbours 1 Li at 1.93 Å, 2 V at 1.94–2.03 Å, 1 Fe at 1.98 Å
O ×4 at 0.2763 0.2400 0.3381; neighbours 1 Li at 1.90 Å, 2 V at 1.96 Å, 1 Fe at 2.06 Å
O ×4 at 0.7213 0.2424 0.3347; neighbours 2 V at 1.81–2.03 Å, 1 Li at 1.93 Å, 1 Fe at 2.16 Å
O ×4 at 0.9999 0.1590 0.1028; neighbours 2 V at 1.95–2.02 Å, 1 Li at 1.95 Å, 1 Fe at 1.97 Å
Volume 136.5 Å³ per formula unit, formation energy -32.88 eV per formula unit

---

NaMg6BO8
Space group Cm (No. 8), 32 atoms in the conventional cell
Cell: a = 5.926 Å, b = 5.985 Å, c = 8.593 Å, β = 91.91 °
Na ×2 at 0.4805 0.5000 0.9928; neighbours 6 O at 2.10–2.27 Å
Mg ×2 at 0.5034 0.5000 0.4973; neighbours 6 O at 2.04–2.11 Å
Mg ×2 at 0.0039 0.5000 0.5110; neighbours 6 O at 1.95–2.56 Å
Mg ×4 at 0.2403 0.2583 0.2495; neighbours 6 O at 2.04–2.18 Å
Mg ×4 at 0.7636 0.7447 0.7542; neighbours 6 O at 2.10–2.30 Å
B ×2 at 0.8799 0.5000 0.0586; neighbours 3 O at 1.35–1.46 Å
O ×2 at 0.4950 0.5000 0.2572; neighbours 5 Mg at 2.06–2.13 Å, 1 Na at 2.27 Å
O ×2 at 0.5110 0.5000 0.7347; neighbours 5 Mg at 2.04–2.13 Å, 1 Na at 2.23 Å
O ×2 at 0.9928 0.5000 0.2128; neighbours 1 B at 1.46 Å, 5 Mg at 2.08–2.56 Å
O ×2 at 0.0191 0.5000 0.7386; neighbours 5 Mg at 1.95–2.11 Å
O ×4 at 0.8006 0.6986 0.0080; neighbours 1 B at 1.35 Å, 2 Na at 2.10–2.24 Å, 2 Mg at 2.15–2.20 Å
O ×4 at 0.7527 0.7503 0.4868; neighbours 6 Mg at 2.04–2.30 Å
Volume 152.3 Å³ per formula unit, formation energy -45.80 eV per formula unit

---

NdSmFe17
Space group R3m (No. 160), 57 atoms in the conventional cell
Cell: a = 8.544 Å, c = 12.458 Å
Nd ×3 at 0.3333 0.6667 0.0079; neighbours 19 Fe at 3.05–3.29 Å, 4 Sm at 3.96–4.94 Å
Sm ×3 at 0.3333 0.6667 0.3260; neighbours 19 Fe at 3.04–3.28 Å, 4 Nd at 3.96–4.94 Å
Fe ×18 at 0.6664 0.0426 0.3333; neighbours 10 Fe at 2.44–2.76 Å, 1 Sm at 3.05 Å, 1 Nd at 3.05 Å
Fe ×9 at 0.0003 0.5002 0.4999; neighbours 10 Fe at 2.44–2.62 Å, 1 Sm at 3.28 Å, 1 Nd at 3.29 Å
Fe ×3 at 0.3333 0.6667 0.7627; neighbours 13 Fe at 2.40–2.76 Å, 1 Nd at 3.06 Å
Fe ×3 at 0.3333 0.6667 0.5703; neighbours 13 Fe at 2.40–2.76 Å, 1 Sm at 3.04 Å
Fe ×9 at 0.9979 0.4989 0.1559; neighbours 9 Fe at 2.46–2.65 Å, 1 Nd at 3.09 Å, 2 Sm at 3.18–3.26 Å
Fe ×9 at 0.6686 0.8343 0.1775; neighbours 9 Fe at 2.46–2.65 Å, 1 Sm at 3.09 Å, 2 Nd at 3.19–3.26 Å
Volume 262.5 Å³ per formula unit, formation energy 0.62 eV per formula unit

---

NaSmC2O6
Space group Pmc2_1 (No. 26), 20 atoms in the conventional cell
Cell: a = 5.055 Å, b = 6.279 Å, c = 6.975 Å
Na ×2 at 0.0000 0.9789 0.0296; neighbours 7 O at 2.26–2.51 Å
Sm ×2 at 0.5000 0.6341 0.3277; neighbours 10 O at 2.43–2.59 Å
C ×2 at 0.5000 0.0850 0.2445; neighbours 3 O at 1.27–1.29 Å
C ×2 at 0.0000 0.5328 0.9973; neighbours 3 O at 1.28 Å
O ×2 at 0.0000 0.6455 0.4091; neighbours 1 C at 1.28 Å, 1 Na at 2.50 Å, 2 Sm at 2.59 Å
O ×4 at 0.2855 0.9869 0.2820; neighbours 1 C at 1.27 Å, 2 Na at 2.26–2.28 Å, 1 Sm at 2.49 Å
O ×4 at 0.2234 0.6214 0.0344; neighbours 1 C at 1.29 Å, 2 Sm at 2.48–2.57 Å, 1 Na at 2.51 Å
O ×2 at 0.5000 0.7289 0.6651; neighbours 1 C at 1.29 Å, 2 Sm at 2.43–2.55 Å
Volume 110.7 Å³ per formula unit, formation energy -23.59 eV per formula unit

* * *

Relaxed crystal structures (±0.05 eV/atom)

### Cu16Al7Zr6H9
Space group Fm-3m (No. 225), 152 atoms in the conventional cell
Cell: a = 12.029 Å
Zr ×24 at 0.0000 0.7001 0.0000; neighbours 5 H at 2.05–2.41 Å, 8 Cu at 2.97–3.00 Å, 5 Al at 3.07–3.61 Å, 4 Zr at 3.40 Å
Al ×24 at 0.2500 0.0000 0.7500; neighbours 8 Cu at 2.46–2.65 Å, 4 Zr at 3.07 Å
Al ×4 at 0.0000 0.0000 0.0000; neighbours 8 Cu at 2.48 Å, 6 Zr at 3.61 Å
Cu ×32 at 0.6756 0.6756 0.6756; neighbours 1 H at 1.69 Å, 3 Al at 2.46 Å, 6 Cu at 2.53–2.65 Å, 3 Zr at 3.00 Å
Cu ×32 at 0.8809 0.8809 0.8809; neighbours 4 Al at 2.48–2.65 Å, 6 Cu at 2.65–2.87 Å, 3 Zr at 2.97 Å
H ×4 at 0.0000 0.0000 0.5000; neighbours 6 Zr at 2.41 Å
H ×32 at 0.5945 0.5945 0.5945; neighbours 1 Cu at 1.69 Å, 3 Zr at 2.05 Å
Volume 435.2 Å³ per formula unit, formation energy -0.326 eV/atom

---

### Na7Ag3Al10Si14O48
Space group P1 (No. 1), 82 atoms in the conventional cell
Cell: a = 11.781 Å, b = 12.195 Å, c = 12.421 Å, α = 90.57 °, β = 90.40 °, γ = 90.04 °
Na: neighbours 2 to 4 O at 2.19–2.66 Å
Al: neighbours 4 O at 1.68–1.81 Å
Si: neighbours 4 O at 1.58–1.67 Å
Ag: neighbours 3 to 5 O at 2.26–2.76 Å
O: neighbours 0 to 2 Si at 1.58–1.67 Å, 0 to 2 Al at 1.68–1.81 Å, 0 to 1 Ag at 2.26–2.76 Å, 0 to 3 Na at 2.19–2.66 Å
Volume 1784.4 Å³ per formula unit, formation energy -2.892 eV/atom